# Relaxed crystal structures (calculated, ±0.05 eV/atom)

HoRh3C
Space group Pm-3m (No. 221), 5 atoms in the conventional cell
Cell: a = 4.124 Å
Ho ×1; neighbours 12 Rh at 2.92 Å, 6 Ho at 4.12 Å
Rh ×3; neighbours 2 C at 2.06 Å, 8 Rh at 2.92 Å, 4 Ho at 2.92 Å
C ×1; neighbours 6 Rh at 2.06 Å
Volume 70.1 Å³ per formula unit, formation energy -0.523 eV/atom

---

Ho7Ru2C11
Space group Cmcm (No. 63), 80 atoms in the conventional cell
Cell: a = 3.389 Å, b = 16.379 Å, c = 19.716 Å
Ho ×4; neighbours 6 C at 2.39–2.57 Å, 1 Ru at 3.02 Å, 8 Ho at 3.39–3.59 Å
Ho ×8; neighbours 9 C at 2.48–2.70 Å, 10 Ho at 3.31–4.73 Å, 2 Ru at 3.42 Å
Ho ×8; neighbours 9 C at 2.35–2.72 Å, 2 Ru at 3.16 Å, 9 Ho at 3.39–3.72 Å
Ho ×8; neighbours 7 C at 2.44–3.03 Å, 4 Ru at 3.06–3.09 Å, 9 Ho at 3.31–4.73 Å
Ru ×4; neighbours 3 C at 1.92–2.16 Å, 9 Ho at 3.02–3.42 Å, 2 Ru at 3.39 Å
Ru ×4; neighbours 4 C at 1.98–2.64 Å, 8 Ho at 3.06–3.16 Å, 2 Ru at 3.39 Å
C ×4; neighbours 1 C at 1.33 Å, 6 Ho at 2.57–2.69 Å
C ×4; neighbours 2 Ru at 2.16 Å, 4 Ho at 2.39–2.44 Å
C ×8; neighbours 1 C at 1.30 Å, 1 Ru at 1.98 Å, 4 Ho at 2.50 Å
C ×8; neighbours 1 C at 1.30 Å, 6 Ho at 2.49–3.03 Å
C ×8; neighbours 1 C at 1.37 Å, 5 Ho at 2.35–2.48 Å
C ×4; neighbours 1 C at 1.33 Å, 1 Ru at 1.92 Å, 4 Ho at 2.56 Å
C ×8; neighbours 1 C at 1.37 Å, 6 Ho at 2.56–2.70 Å, 1 Ru at 2.64 Å
Volume 273.6 Å³ per formula unit, formation energy -0.389 eV/atom

---

HoRu3C
Space group Pm-3m (No. 221), 5 atoms in the conventional cell
Cell: a = 4.119 Å
Ho ×1; neighbours 12 Ru at 2.91 Å, 6 Ho at 4.12 Å
Ru ×3; neighbours 2 C at 2.06 Å, 4 Ho at 2.91 Å, 8 Ru at 2.91 Å
C ×1; neighbours 6 Ru at 2.06 Å
Volume 69.9 Å³ per formula unit, formation energy -0.217 eV/atom

---

Ho15Si9C
Space group P6_3mc (No. 186), 50 atoms in the conventional cell
Cell: a = 14.407 Å, c = 6.291 Å
Ho ×6; neighbours 2 C at 2.44 Å, 5 Si at 2.94–3.65 Å, 10 Ho at 3.24–3.66 Å
Ho ×6; neighbours 5 Si at 2.88–3.60 Å, 10 Ho at 3.48–3.82 Å
Ho ×6; neighbours 5 Si at 2.88–3.45 Å, 10 Ho at 3.52–3.82 Å
Ho ×12; neighbours 6 Si at 2.95–3.03 Å, 9 Ho at 3.16–4.56 Å
Si ×6; neighbours 9 Ho at 2.92–3.65 Å
Si ×6; neighbours 9 Ho at 2.88–3.60 Å
Si ×6; neighbours 9 Ho at 2.88–3.45 Å
C ×2; neighbours 6 Ho at 2.44 Å
Volume 565.4 Å³ per formula unit, formation energy -0.754 eV/atom

---

Ho3SnC
Space group P1 (No. 1), 5 atoms in the conventional cell
Cell: a = 5.865 Å, b = 5.865 Å, c = 5.869 Å, α = 90.70 °, β = 91.19 °, γ = 90.19 °
Ho ×1; neighbours 1 C at 2.18 Å, 2 Sn at 3.00–3.09 Å, 6 Ho at 3.42–4.21 Å
Ho ×1; neighbours 1 C at 2.18 Å, 2 Sn at 3.00–3.09 Å, 6 Ho at 3.42–4.21 Å
Ho ×1; neighbours 1 C at 2.18 Å, 2 Sn at 3.01–3.10 Å, 6 Ho at 3.42–4.20 Å
Sn ×1; neighbours 6 Ho at 3.00–3.10 Å
C ×1; neighbours 3 Ho at 2.18 Å
Volume 201.8 Å³ per formula unit, formation energy 0.413 eV/atom

---

Y3HoC8
Space group P4/mmm (No. 123), 12 atoms in the conventional cell
Cell: a = 3.637 Å, c = 12.328 Å
Y ×2; neighbours 10 C at 2.43–2.65 Å, 8 Y at 3.64–4.01 Å, 4 Ho at 4.01 Å
Y ×1; neighbours 10 C at 2.44–2.65 Å, 12 Y at 3.64–4.01 Å
Ho ×1; neighbours 10 C at 2.43–2.65 Å, 4 Ho at 3.64 Å, 8 Y at 4.01 Å
C ×2; neighbours 1 C at 1.30 Å, 1 Ho at 2.43 Å, 4 Y at 2.65 Å
C ×2; neighbours 1 C at 1.29 Å, 5 Y at 2.43–2.65 Å
C ×2; neighbours 1 C at 1.30 Å, 5 Y at 2.44–2.65 Å
C ×2; neighbours 1 C at 1.30 Å, 1 Y at 2.43 Å, 4 Ho at 2.65 Å
Volume 163.1 Å³ per formula unit, formation energy -0.364 eV/atom

---

YHoC4
Space group P4/mmm (No. 123), 6 atoms in the conventional cell
Cell: a = 3.631 Å, c = 6.155 Å
Y ×1; neighbours 10 C at 2.43–2.65 Å, 4 Y at 3.63 Å, 8 Ho at 4.01 Å
Ho ×1; neighbours 10 C at 2.43–2.65 Å, 4 Ho at 3.63 Å, 8 Y at 4.01 Å
C ×2; neighbours 1 C at 1.30 Å, 1 Y at 2.43 Å, 4 Ho at 2.65 Å
C ×2; neighbours 1 C at 1.30 Å, 1 Ho at 2.43 Å, 4 Y at 2.65 Å
Volume 81.2 Å³ per formula unit, formation energy -0.361 eV/atom

---

Mn2InC10IO10
Space group P-1 (No. 2), 48 atoms in the conventional cell
Cell: a = 8.821 Å, b = 9.745 Å, c = 10.308 Å, α = 116.01 °, β = 91.06 °, γ = 94.47 °
Mn ×2; neighbours 5 C at 1.83–1.85 Å, 1 In at 2.68 Å
Mn ×2; neighbours 5 C at 1.82–1.86 Å, 1 In at 2.67 Å
In ×2; neighbours 2 Mn at 2.67 Å, 2 I at 2.94 Å
C ×2; neighbours 1 O at 1.14 Å, 1 Mn at 1.84 Å
C ×2; neighbours 1 O at 1.14 Å, 1 Mn at 1.82 Å
C ×2; neighbours 1 O at 1.14 Å, 1 Mn at 1.85 Å
C ×2; neighbours 1 O at 1.14 Å, 1 Mn at 1.85 Å
C ×2; neighbours 1 O at 1.14 Å, 1 Mn at 1.86 Å
C ×2; neighbours 1 O at 1.14 Å, 1 Mn at 1.85 Å
C ×2; neighbours 1 O at 1.14 Å, 1 Mn at 1.85 Å
C ×2; neighbours 1 O at 1.14 Å, 1 Mn at 1.86 Å
C ×2; neighbours 1 O at 1.14 Å, 1 Mn at 1.84 Å
C ×2; neighbours 1 O at 1.14 Å, 1 Mn at 1.83 Å
I ×2; neighbours 2 In at 2.94 Å
O ×2; neighbours 1 C at 1.14 Å
O ×2; neighbours 1 C at 1.14 Å
O ×2; neighbours 1 C at 1.14 Å
O ×2; neighbours 1 C at 1.14 Å
O ×2; neighbours 1 C at 1.14 Å
O ×2; neighbours 1 C at 1.14 Å
O ×2; neighbours 1 C at 1.14 Å
O ×2; neighbours 1 C at 1.14 Å
O ×2; neighbours 1 C at 1.14 Å
O ×2; neighbours 1 C at 1.14 Å
Volume 396.3 Å³ per formula unit, formation energy -0.811 eV/atom